## Isostructural AgZ3SiS7, Z = La, Ce, Pr, Nd and Sm, P6_3 (No. 173) (calculated, machine-learned potential, ±0.03 eV/atom)

| compound | a (Å) | c (Å) | energy of formation (eV/atom) |
| --- | --- | --- | --- |
| AgLa3SiS7 | 10.390 | 5.769 | -1.858 |
| AgCe3SiS7 | 10.288 | 5.724 | -1.827 |
| AgPr3SiS7 | 10.222 | 5.703 | -1.794 |
| AgNd3SiS7 | 10.173 | 5.687 | -1.786 |
| AgSm3SiS7 | 10.097 | 5.661 | -1.757 |

## Isostructural AgEP4O12, E = La, Ce, Nd and Gd, P2_1/c (No. 14)

compound,a (Å),b (Å),c (Å),β (°),energy of formation (eV/atom)
AgLaP4O12,7.274,13.129,12.336,125.6,−2.583
AgCeP4O12,7.256,13.088,12.268,125.7,−2.579
AgNdP4O12,7.239,13.057,12.195,125.9,−2.572
AgGdP4O12,7.209,13.003,12.072,126.1,−2.572

## Isostructural TClO2, T = La, Nd, Sm and Eu, P2_1/m (No. 11) (±0.03 eV per atom)

compound  a (Å)  b (Å)  c (Å)  β (°)  formation energy (eV per formula unit)
LaClO2    4.912  4.414  6.679  106.3  -10.06
NdClO2    4.914  4.292  6.475  107.4  -9.81
SmClO2    4.908  4.238  6.413  107.7  -9.72
EuClO2    4.919  4.208  6.397  108.1  -8.77

## Isostructural XClO4, X = K, Rb and Cs, Pnma (No. 62) (±0.03 eV/atom)

KClO4: a 8.691 Å; b 5.575 Å; c 7.153 Å; volume per formula unit 86.6 Å³; energy of formation -0.774 eV/atom. RbClO4: a 9.148 Å; b 5.692 Å; c 7.387 Å; volume per formula unit 96.2 Å³; energy of formation -0.781 eV/atom. CsClO4: a 9.812 Å; b 5.848 Å; c 7.737 Å; volume per formula unit 111.0 Å³; energy of formation -0.793 eV/atom.